## Polymorphs of BeN2F4 (computed, ±7 meV/atom)

A) P1, 99.8 Å³ per formula unit, energy above the lowest 397 meV/atom; a = 5.336 Å, b = 11.328 Å, c = 13.203 Å, α = 90.0 °, β = 90.0 °, γ = 89.9 °
   Be: 3 F at 1.40–1.60 Å
   N: 1 F at 1.30–1.35 Å, 0 to 1 N at 1.23 Å
   F: 0 to 1 N at 1.30–1.35 Å, 0 to 2 Be at 1.40–1.60 Å

B) P1, 92.8 Å³ per formula unit, energy above the lowest 0 meV/atom; a = 4.337 Å, b = 7.209 Å, c = 11.904 Å, α = 90.0 °, β = 94.6 °, γ = 90.0 °
   Be: 4 F at 1.56 Å
   N: 1 N at 1.22 Å, 1 F at 1.38 Å
   F: 0 to 1 N at 1.38 Å, 0 to 2 Be at 1.56 Å

C) Pna2_1, 100.5 Å³ per formula unit, energy above the lowest 354 meV/atom; a = 12.194 Å, b = 4.646 Å, c = 14.186 Å
   Be: 3 to 4 F at 1.43–1.65 Å
   N: 0 to 1 N at 1.22 Å, 0 to 2 F at 1.35 Å
   F: 0 to 2 Be at 1.43–1.65 Å, 0 to 1 N at 1.35 Å


## Reaction energies between solids at 0 K

2 Be3N2 + 3 HfSe2 = 6 BeSe + Hf3N4   125 ± 60 kJ/mol
Mg3N2 + 2 LaI3 = 3 MgI2 + 2 LaN   137 ± 40 kJ/mol
3 MgO + 2 YI3 = 3 MgI2 + Y2O3   48 ± 20 kJ/mol
2 K3N + 3 SrCl2 = 6 KCl + Sr3N2   -767 ± 60 kJ/mol
Cs2S + CaCl2 = 2 CsCl + CaS   -201 ± 13 kJ/mol
Rb2O + Ag2Se = Rb2Se + Ag2O   -31 ± 17 kJ/mol


## Crystal structures (±0.05 eV/atom)

Be3N2
Space group R3m (No. 160), 15 atoms in the conventional cell
Cell: a = 2.829 Å, c = 14.572 Å
Be ×3 at 0.6667 0.3333 0.4741
Be ×3 at 0.3333 0.6667 0.3490
Be ×3 at 0.3333 0.6667 0.5778
N ×3 at 0.3333 0.6667 0.4625
N ×3 at 0.6667 0.3333 0.6250
Volume 33.7 Å³ per formula unit, formation energy -1.193 eV/atom

---

AgRhF6
Space group P-1 (No. 2), 16 atoms in the conventional cell
Cell: a = 4.967 Å, b = 4.971 Å, c = 9.896 Å, α = 78.32 °, β = 78.68 °, γ = 61.90 °
Ag ×1 at 0.5000 0.5000 0.5000
Ag ×1 at 0.0000 0.0000 0.0000
Rh ×2 at 0.6996 0.7819 0.7509
F ×2 at 0.4178 0.8225 0.6296
F ×2 at 0.7446 0.1274 0.6433
F ×2 at 0.6518 0.4559 0.8618
F ×2 at 0.9920 0.7294 0.8699
F ×2 at 0.6304 0.9446 0.1322
F ×2 at 0.9811 0.4775 0.3643
Volume 104.8 Å³ per formula unit, formation energy -1.326 eV/atom


## Reaction energies between solids at 0 K

2 Be3N2 + Mg3N2 -> 3 MgBe2N2   -34 ± 12 kcal/mol
Al2O3 + 2 Nd2O3 -> Nd4Al2O9   -14 ± 6 kcal/mol
3 LiBr + 2 CsBr -> Cs2Li3Br5   0 ± 1.7 kcal/mol
5 ZrO2 + Sc2O3 -> Sc2Zr5O13   15 ± 8 kcal/mol
7 Bi2S3 + 3 Ag2S -> 2 Ag3Bi7S12   0 ± 20 kcal/mol
3 MnO2 + Li2O -> Li2Mn3O7   -37 ± 5 kcal/mol


## Lowest-energy products of mixtures of solids, 0 K

Be3N2 + 2 Pm = 3 Be + 2 PmN   -9 ± 14 kcal/mol
ZrCl4 + NiCl2: no products of lower energy found


## Reaction energies between solids at 0 K

Be3N2 + 2 LaBr3 ⟶ 3 BeBr2 + 2 LaN   7.92 ± 0.4 eV
Na2Se + Ag2Te ⟶ Na2Te + Ag2Se   0.39 ± 0.18 eV


## Polymorphs of BeNF3 (±3 kJ/mol)

A) P2_1/c, 60.9 Å³ per formula unit, energy above the lowest 116.7 kJ/mol; a = 4.392 Å, b = 4.772 Å, c = 12.321 Å, β = 109.4 °
   Be: 4 F at 1.52–1.60 Å
   N: 1 F at 1.50 Å
   F: 1 to 2 Be at 1.52–1.60 Å, 0 to 1 N at 1.50 Å
B) P-1, 82.0 Å³ per formula unit, energy above the lowest 0.0 kJ/mol; a = 4.861 Å, b = 5.540 Å, c = 12.537 Å, α = 90.1 °, β = 90.0 °, γ = 103.6 °
   Be: 3 F at 1.40–1.53 Å
   N: 1 F at 1.34 Å
   F: 0 to 2 Be at 1.40–1.53 Å, 0 to 1 N at 1.34 Å


## Reaction energies between solids at 0 K

Be3N2 + 3 ZnF2 = 3 BeF2 + Zn3N2   -210 ± 50 kJ/mol
Zr3N4 + 3 HfTe2 = 3 ZrTe2 + Hf3N4   -86 ± 50 kJ/mol
4 LaF3 + 3 ZrBr4 = 4 LaBr3 + 3 ZrF4   -307 ± 20 kJ/mol
3 ZnTe + 2 YI3 = 3 ZnI2 + Y2Te3   151 ± 40 kJ/mol
Li2Te + Ag2Se = Li2Se + Ag2Te   -64 ± 17 kJ/mol
BeO + CdTe = BeTe + CdO   349 ± 12 kJ/mol
3 SrCl2 + Lu2Te3 = 3 SrTe + 2 LuCl3   197 ± 40 kJ/mol
ZnTe + CdCl2 = ZnCl2 + CdTe   -11 ± 14 kJ/mol